Crystal structure (calculated, machine-learned potential, ±0.05 eV per atom)

Y6Ti4Al43
Space group P6_3/mcm (No. 193), 106 atoms in the conventional cell
Cell: a = 11.007 Å, c = 17.773 Å
Y ×12 at 0.0000 0.4699 0.0965; neighbours 15 Al at 3.06–3.48 Å, 1 Ti at 3.49 Å, 1 Y at 3.49 Å
Ti ×2 at 0.0000 0.0000 0.0000; neighbours 12 Al at 2.69–2.84 Å
Ti ×6 at 0.0000 0.2725 0.2500; neighbours 10 Al at 2.60–2.71 Å, 2 Y at 3.49 Å
Al ×12 at 0.5958 0.4467 0.2500; neighbours 1 Ti at 2.68 Å, 7 Al at 2.75–2.84 Å, 2 Y at 3.08 Å
Al ×12 at 0.0000 0.8444 0.6166; neighbours 2 Ti at 2.69 Å, 9 Al at 2.73–2.97 Å, 1 Y at 3.48 Å
Al ×12 at 0.4948 0.2474 0.0000; neighbours 6 Al at 2.74–2.84 Å, 4 Y at 3.11–3.40 Å
Al ×6 at 0.0000 0.8538 0.2500; neighbours 2 Ti at 2.60 Å, 10 Al at 2.79–2.90 Å
Al ×8 at 0.6667 0.3333 0.1256; neighbours 9 Al at 2.73–2.83 Å, 3 Y at 3.24 Å
Al ×12 at 0.0000 0.7467 0.0294; neighbours 9 Al at 2.74–2.98 Å, 1 Ti at 2.84 Å, 2 Y at 3.27 Å
Al ×24 at 0.3931 0.2348 0.1637; neighbours 1 Ti at 2.71 Å, 7 Al at 2.73–3.02 Å, 2 Y at 3.06–3.32 Å
Volume 932.4 Å³ per formula unit, formation energy -18.82 eV per formula unit
Same arrangement of atoms: Tm6V4Al43, Dy6Ti4Al43, Tm6Mo4Al43, Er6Ti4Al43

---

Crystal structures (±5 kJ/mol per atom)

### ZrTi2Al
Space group Amm2 (No. 38), 16 atoms in the conventional cell
Cell: a = 4.778 Å, b = 5.934 Å, c = 10.275 Å
Zr ×4; neighbours 10 Ti at 2.91–4.18 Å, 4 Al at 2.94–2.97 Å, 2 Zr at 2.95–2.99 Å
Ti ×2; neighbours 4 Al at 2.89–2.97 Å, 4 Zr at 2.91–3.02 Å, 4 Ti at 2.95 Å
Ti ×4; neighbours 6 Ti at 2.84–3.10 Å, 4 Al at 2.90–3.04 Å, 6 Zr at 2.99–4.18 Å
Ti ×2; neighbours 4 Ti at 2.84–3.10 Å, 4 Al at 2.90–2.97 Å, 4 Zr at 2.96 Å
Al ×2; neighbours 8 Ti at 2.90–2.97 Å, 4 Zr at 2.96 Å
Al ×2; neighbours 8 Ti at 2.89–3.04 Å, 4 Zr at 2.94 Å
Volume 72.8 Å³ per formula unit, formation energy -94 kJ/mol

### Al3Tl
Space group Pm-3m (No. 221), 4 atoms in the conventional cell
Cell: a = 4.274 Å
Al ×3; neighbours 8 Al at 3.02 Å, 4 Tl at 3.02 Å
Tl ×1; neighbours 12 Al at 3.02 Å
Volume 78.1 Å³ per formula unit, formation energy 98 kJ/mol

### Y2AlTl
Space group Fm-3m (No. 225), 16 atoms in the conventional cell
Cell: a = 7.352 Å
Y ×8; neighbours 4 Tl at 3.18 Å, 4 Al at 3.18 Å, 6 Y at 3.68 Å
Al ×4; neighbours 8 Y at 3.18 Å
Tl ×4; neighbours 8 Y at 3.18 Å
Volume 99.4 Å³ per formula unit, formation energy -183 kJ/mol